## Relaxed crystal structures (computed, ±1.2 kcal/mol per atom)

### AgVH2O4
Space group Pnma (No. 62), 32 atoms in the conventional cell
Cell: a = 6.657 Å, b = 3.716 Å, c = 15.676 Å
V ×4 at 0.8826 0.7500 0.4399
Ag ×4 at 0.4249 0.2500 0.4054
H ×8 at 0.1373 0.9523 0.7404
O ×4 at 0.8694 0.2500 0.9474
O ×4 at 0.4211 0.2500 0.0320
O ×4 at 0.8112 0.2500 0.2268
O ×4 at 0.9506 0.7500 0.3400
Volume 97.0 Å³ per formula unit, formation energy -271 kcal/mol

---

### UGeTe
Space group I4/mmm (No. 139), 12 atoms in the conventional cell
Cell: a = 4.080 Å, c = 17.562 Å
U ×4 at 0.0000 0.0000 0.8768
Ge ×4 at 0.5000 0.0000 0.5000
Te ×4 at 0.5000 0.5000 0.8119
Volume 73.1 Å³ per formula unit, formation energy -57 kcal/mol